## NaBaPrWO6 polymorphs (computed, ±1.5 kcal/mol)

a) F-43m, 150.6 Å³ per formula unit, relative energy 6.1 kcal/mol; a = 8.445 Å
   Ba: 12 O at 2.99 Å
   Na: 12 O at 2.99 Å
   Pr: 6 O at 2.31 Å
   W: 6 O at 1.92 Å
   O: 1 W at 1.92 Å, 1 Pr at 2.31 Å, 2 Na at 2.99 Å, 2 Ba at 2.99 Å

b) Pnnn, 145.8 Å³ per formula unit, relative energy 0.0 kcal/mol; a = 8.311 Å, b = 8.375 Å, c = 8.377 Å
   Ba: 12 O at 2.67–3.42 Å
   Na: 4 O at 2.53 Å
   Pr: 6 O at 2.31–2.35 Å
   W: 6 O at 1.92 Å
   O: 1 W at 1.92 Å, 1 Pr at 2.31–2.35 Å, 0 to 1 Na at 2.53 Å, 2 Ba at 2.67–3.42 Å

c) F-43m, 132.0 Å³ per formula unit, relative energy 21.2 kcal/mol; a = 8.083 Å
   Ba: 12 O at 2.86 Å
   Na: 6 O at 2.14 Å
   Pr: 12 O at 2.86 Å
   W: 6 O at 1.90 Å
   O: 1 W at 1.90 Å, 1 Na at 2.14 Å, 2 Pr at 2.86 Å, 2 Ba at 2.86 Å

## NaBeHSi3O8 polymorphs (±7 meV/atom)

a) P-1, 155.4 Å³ per formula unit, relative energy 0 meV/atom
   Na: 6 to 7 O at 2.35–2.99 Å
   Be: 4 O at 1.57–1.67 Å
   Si: 4 O at 1.58–1.64 Å
   H: 1 O at 0.97 Å
   O: 0 to 2 Si at 1.58–1.64 Å, 0 to 2 Be at 1.57–1.67 Å, 0 to 2 Na at 2.35–2.99 Å, 0 to 2 H at 0.97 Å

b) Pnma, 157.2 Å³ per formula unit, relative energy 0 meV/atom
   Na: 7 O at 2.43–2.97 Å
   Be: 4 O at 1.57–1.65 Å
   Si: 4 O at 1.58–1.63 Å
   H: 1 O at 0.97 Å
   O: 0 to 2 Be at 1.57–1.65 Å, 0 to 2 Si at 1.58–1.63 Å, 0 to 2 Na at 2.43–2.97 Å, 0 to 2 H at 0.97 Å

## NaBi3V2O10 polymorphs (±2 kcal/mol)

A) P1, 235.2 Å³ per formula unit, relative energy 0.0 kcal/mol; a = 5.503 Å, b = 7.035 Å, c = 7.100 Å, α = 107.5 °, β = 112.2 °, γ = 96.0 °
   Na: 7 O at 2.41–2.85 Å
   V: 4 O at 1.65–1.77 Å
   Bi: 6 O at 2.11–2.91 Å
   O: 1 to 3 Bi at 2.11–2.91 Å, 0 to 1 Na at 2.41–2.85 Å, 0 to 1 V at 1.65–1.77 Å

B) P1, 235.6 Å³ per formula unit, relative energy 3.4 kcal/mol; a = 5.431 Å, b = 7.139 Å, c = 7.142 Å, α = 66.7 °, β = 84.3 °, γ = 68.1 °
   Na: 7 O at 2.33–2.78 Å
   V: 4 O at 1.66–1.75 Å
   Bi: 5 to 6 O at 2.12–2.92 Å
   O: 0 to 1 V at 1.66–1.75 Å, 1 to 3 Bi at 2.12–2.92 Å, 0 to 1 Na at 2.33–2.78 Å

## NaBiTe2 polymorphs (±3 kJ/mol)

1) R-3m, 126.9 Å³ per formula unit, energy above the lowest 0.0 kJ/mol; a = 4.419 Å, c = 22.508 Å
   Na (0.333, 0.667, 0.167): 6 Te at 3.20 Å
   Bi (0.667, 0.333, 0.333): 6 Te at 3.13 Å
   Te (0.667, 0.333, 0.081): 3 Bi at 3.13 Å, 3 Na at 3.20 Å

2) Cm, 129.1 Å³ per formula unit, energy above the lowest 13.1 kJ/mol; a = 6.326 Å, b = 6.279 Å, c = 6.508 Å, β = 93.2 °
   Na (0.486, 0.500, 0.017): 6 Te at 3.14–3.31 Å
   Bi (0.029, 0.500, 0.445): 5 Te at 2.82–3.42 Å
   Te (0.500, 0.500, 0.526): 4 Bi at 3.00–3.42 Å, 2 Na at 3.20–3.31 Å
   Te (0.985, 0.500, 0.012): 1 Bi at 2.82 Å, 4 Na at 3.14–3.17 Å

## NaBiTi2O6 polymorphs (±7 meV/atom)

a) R3, 115.9 Å³ per formula unit, energy above the lowest 1 meV/atom
   Na: 6 O at 2.43–2.50 Å
   Ti: 6 O at 1.84–2.12 Å
   Ti: 6 O at 1.88–2.05 Å
   Bi: 6 O at 2.28–2.45 Å
   O: 2 Ti at 1.84–2.05 Å, 1 Bi at 2.45 Å, 1 Na at 2.50 Å
   O: 2 Ti at 1.88–2.12 Å, 1 Bi at 2.28 Å, 1 Na at 2.43 Å
b) C2/m, 150.5 Å³ per formula unit, energy above the lowest 92 meV/atom
   Na: 4 O at 2.32 Å
   Ti: 5 O at 1.72–1.97 Å
   Bi: 6 O at 2.31–2.35 Å
   O: 1 Ti at 1.72 Å, 1 Bi at 2.31 Å
   O: 2 Ti at 1.95–1.97 Å, 1 Na at 2.32 Å, 1 Bi at 2.35 Å
c) P4mm, 122.6 Å³ per formula unit, energy above the lowest 0 meV/atom
   Na: 8 O at 2.45–2.77 Å
   Ti: 6 O at 1.73–2.45 Å
   Bi: 8 O at 2.25–2.81 Å
   O: 2 Ti at 1.73–2.45 Å, 2 Na at 2.77 Å, 2 Bi at 2.81 Å
   O: 2 Ti at 1.96 Å, 1 Bi at 2.25 Å, 1 Na at 2.45 Å

## NaBrO2 polymorphs (±0.6 kcal/mol)

A) P2_1/c, 64.1 Å³ per formula unit, relative energy 0.0 kcal/mol
   Na: 5 O at 2.33–2.62 Å
   Br: 2 O at 1.73 Å
   O: 1 Br at 1.73 Å, 2 Na at 2.33–2.35 Å
   O: 1 Br at 1.73 Å, 3 Na at 2.39–2.62 Å
B) P2_1/c, 67.0 Å³ per formula unit, relative energy 1.8 kcal/mol
   Na: 5 O at 2.38–2.57 Å
   Br: 2 O at 1.72 Å
   O: 1 Br at 1.74 Å, 3 Na at 2.41–2.57 Å
   O: 1 Br at 1.72 Å, 2 Na at 2.38–2.42 Å
C) Cm, 62.0 Å³ per formula unit, relative energy 0.1 kcal/mol
   Na: 6 O at 2.47–2.61 Å
   Br: 2 O at 1.73 Å
   O: 1 Br at 1.73 Å, 3 Na at 2.47–2.61 Å